# Crystal structures (calculated, ±3 kJ/mol per atom)

Rb4Cu5Cl9
Space group P2_1/c (No. 14), 72 atoms in the conventional cell
Cell: a = 14.410 Å, b = 8.399 Å, c = 15.579 Å, β = 106.35 °
Rb ×4 at 0.6332 0.0898 0.9363; neighbours 8 Cl at 3.16–3.62 Å
Rb ×4 at 0.6181 0.9065 0.6460; neighbours 9 Cl at 3.27–3.80 Å
Rb ×4 at 0.1058 0.2368 0.4622; neighbours 8 Cl at 3.24–3.55 Å
Rb ×4 at 0.1099 0.7661 0.8262; neighbours 8 Cl at 3.17–3.66 Å
Cu ×4 at 0.1927 0.3568 0.2276; neighbours 4 Cl at 2.27–2.61 Å
Cu ×4 at 0.1943 0.6275 0.1057; neighbours 4 Cl at 2.29–2.59 Å
Cu ×4 at 0.3856 0.3826 0.1093; neighbours 4 Cl at 2.31–2.42 Å
Cu ×4 at 0.3898 0.8873 0.8289; neighbours 4 Cl at 2.30–2.46 Å
Cu ×4 at 0.1488 0.9927 0.1523; neighbours 4 Cl at 2.21–2.61 Å
Cl ×4 at 0.1080 0.1028 0.2654; neighbours 2 Cu at 2.21–2.61 Å, 4 Rb at 3.24–3.80 Å
Cl ×4 at 0.1075 0.8744 0.0205; neighbours 2 Cu at 2.21–2.59 Å, 4 Rb at 3.17–3.62 Å
Cl ×4 at 0.7297 0.9393 0.1316; neighbours 2 Cu at 2.27–2.46 Å, 4 Rb at 3.23–3.55 Å
Cl ×4 at 0.7208 0.0474 0.4926; neighbours 2 Cu at 2.31 Å, 4 Rb at 3.32–3.66 Å
Cl ×4 at 0.4706 0.4540 0.2531; neighbours 2 Cu at 2.30 Å, 3 Rb at 3.16–3.79 Å
Cl ×4 at 0.4990 0.7465 0.4468; neighbours 2 Cu at 2.34–2.38 Å, 4 Rb at 3.26–3.47 Å
Cl ×4 at 0.2800 0.7822 0.2279; neighbours 3 Cu at 2.35–2.61 Å, 3 Rb at 3.26–3.35 Å
Cl ×4 at 0.2739 0.1979 0.1462; neighbours 3 Cu at 2.37–2.52 Å, 3 Rb at 3.20–3.29 Å
Cl ×4 at 0.9319 0.9834 0.3725; neighbours 2 Cu at 2.28 Å, 4 Rb at 3.28–3.65 Å
Volume 452.3 Å³ per formula unit, formation energy −2463 kJ/mol

Rb3Cu2Cl7
Space group Ccce (No. 68), 48 atoms in the conventional cell, origin choice 2
Cell: a = 7.129 Å, b = 24.718 Å, c = 7.130 Å
Rb ×8 at 0.5000 0.9291 0.2500; neighbours 9 Cl at 3.24–3.58 Å
Rb ×4 at 0.0000 0.2500 0.2500; neighbours 12 Cl at 3.42–3.57 Å
Cu ×8 at 0.5000 0.1540 0.2500; neighbours 6 Cl at 2.23–2.81 Å
Cl ×16 at 0.2212 0.1572 0.5288; neighbours 2 Cu at 2.23–2.81 Å, 4 Rb at 3.32–3.42 Å
Cl ×8 at 0.5000 0.0600 0.2500; neighbours 1 Cu at 2.32 Å, 5 Rb at 3.24–3.58 Å
Cl ×4 at 0.5000 0.2500 0.2500; neighbours 2 Cu at 2.37 Å, 4 Rb at 3.56 Å
Volume 314.1 Å³ per formula unit, formation energy −1785 kJ/mol

Rb2CuCl4
Space group I4/mmm (No. 139), 14 atoms in the conventional cell
Cell: a = 4.976 Å, c = 15.366 Å
Rb ×4 at 0.0000 0.0000 0.6386; neighbours 9 Cl at 3.25–3.52 Å
Cu ×2 at 0.0000 0.0000 0.0000; neighbours 6 Cl at 2.31–2.49 Å
Cl ×4 at 0.0000 0.0000 0.8499; neighbours 1 Cu at 2.31 Å, 5 Rb at 3.25–3.52 Å
Cl ×4 at 0.0000 0.5000 0.0000; neighbours 2 Cu at 2.49 Å, 4 Rb at 3.28 Å
Volume 190.2 Å³ per formula unit, formation energy −1093 kJ/mol
Same arrangement of atoms: Tl2UO4, Cs2CaBr4, Sr2MnO4, Cs2AgF4

Rb2CuYCl6
Space group Fm-3m (No. 225), 40 atoms in the conventional cell
Cell: a = 10.251 Å
Rb ×8 at 0.2500 0.7500 0.2500; neighbours 12 Cl at 3.62 Å
Y ×4 at 0.5000 0.0000 0.0000; neighbours 6 Cl at 2.60 Å
Cu ×4 at 0.5000 0.0000 0.5000; neighbours 6 Cl at 2.53 Å
Cl ×24 at 0.7464 0.5000 0.0000; neighbours 1 Cu at 2.53 Å, 1 Y at 2.60 Å, 4 Rb at 3.62 Å
Volume 269.3 Å³ per formula unit, formation energy −2065 kJ/mol
Same arrangement of atoms: Cs2HgGaCl6, Eu2DySbO6, K2NaTlBr6, Rb2LiBiF6